Crystal structures (computed, machine-learned potential, ±0.7 kcal/mol per atom)

YCrO4
Space group I4_1/a (No. 88), 24 atoms in the conventional cell, origin choice 2
Cell: a = 4.986 Å, c = 11.224 Å
Y ×4 at 0.0000 0.7500 0.3750; neighbours 8 O at 2.32–2.39 Å
Cr ×4 at 0.0000 0.2500 0.1250; neighbours 4 O at 1.71 Å
O ×16 at 0.8574 0.9917 0.2029; neighbours 1 Cr at 1.71 Å, 2 Y at 2.32–2.39 Å
Volume 69.8 Å³ per formula unit, formation energy -384 kcal/mol
Same arrangement of atoms: CeVO4, ErCrO4, HoCrO4, LuVO4

---

KVO4
Space group Pm (No. 6), 24 atoms in the conventional cell
Cell: a = 3.700 Å, b = 6.342 Å, c = 15.165 Å, β = 90.27 °
K ×1 at 0.7452 0.0000 0.1925; neighbours 8 O at 2.69–3.44 Å
K ×1 at 0.2533 0.5000 0.3074; neighbours 8 O at 2.69–3.43 Å
K ×1 at 0.2503 0.0000 0.8074; neighbours 8 O at 2.68–3.44 Å
K ×1 at 0.7483 0.5000 0.6925; neighbours 8 O at 2.68–3.45 Å
V ×1 at 0.2539 0.0000 0.5831; neighbours 5 O at 1.65–1.98 Å
V ×1 at 0.7448 0.5000 0.9169; neighbours 5 O at 1.65–1.98 Å
V ×1 at 0.7484 0.0000 0.4170; neighbours 5 O at 1.65–1.98 Å
V ×1 at 0.2503 0.5000 0.0830; neighbours 5 O at 1.65–1.98 Å
O ×2 at 0.2531 0.2091 0.6482; neighbours 1 V at 1.65 Å, 3 K at 2.68–2.76 Å
O ×2 at 0.7456 0.7091 0.8519; neighbours 1 V at 1.65 Å, 3 K at 2.68–2.76 Å
O ×2 at 0.7489 0.7912 0.3519; neighbours 1 V at 1.65 Å, 3 K at 2.69–2.76 Å
O ×2 at 0.2498 0.2913 0.1481; neighbours 1 V at 1.65 Å, 3 K at 2.69–2.75 Å
O ×1 at 0.2498 0.0000 0.4525; neighbours 3 V at 1.92–1.98 Å
O ×1 at 0.7488 0.5000 0.0475; neighbours 3 V at 1.92–1.98 Å
O ×1 at 0.7523 0.0000 0.5476; neighbours 3 V at 1.92–1.98 Å
O ×1 at 0.2463 0.5000 0.9525; neighbours 3 V at 1.92–1.98 Å
O ×1 at 0.1565 0.0000 0.9892; neighbours 1 O at 1.20 Å, 2 K at 2.78–3.44 Å
O ×1 at 0.8502 0.5000 0.5108; neighbours 1 O at 1.20 Å, 2 K at 2.78–3.43 Å
O ×1 at 0.8444 0.0000 0.0108; neighbours 1 O at 1.20 Å, 2 K at 2.78–3.44 Å
O ×1 at 0.1624 0.5000 0.4892; neighbours 1 O at 1.20 Å, 2 K at 2.78–3.45 Å
Volume 89.0 Å³ per formula unit, formation energy -281 kcal/mol